Relaxed crystal structure (calculated, machine-learned potential, ±0.05 eV/atom)

Ta3Ru
Space group Cmmm (No. 65), 8 atoms in the conventional cell
Cell: a = 3.297 Å, b = 4.650 Å, c = 8.759 Å
Ta ×4 at 0.5000 0.0000 0.7646; neighbours 4 Ru at 2.64–3.11 Å, 11 Ta at 2.84–4.12 Å
Ta ×2 at 0.5000 0.5000 0.5000; neighbours 14 Ta at 2.84–3.30 Å
Ru ×2 at 0.0000 0.0000 0.0000; neighbours 8 Ta at 2.64–3.11 Å, 6 Ru at 2.85–3.30 Å
Volume 67.1 Å³ per formula unit, formation energy -0.113 eV/atom


Relaxed crystal structures

Cu4OF6
Space group C2/c (No. 15), 44 atoms in the conventional cell
Cell: a = 9.620 Å, b = 9.688 Å, c = 5.114 Å, β = 96.94 °
Cu ×8 at 0.3764 0.6354 0.4409
Cu ×8 at 0.1229 0.6225 0.9412
O ×4 at 0.0000 0.7567 0.7500
F ×8 at 0.2159 0.7296 0.2360
F ×4 at 0.0000 0.9274 0.2500
F ×8 at 0.7483 0.9834 0.0812
F ×4 at 0.0000 0.5152 0.2500
Volume 118.3 Å³ per formula unit, formation energy -1.634 eV/atom

NiSi3P4
Space group I-42m (No. 121), 16 atoms in the conventional cell
Cell: a = 5.157 Å, c = 10.330 Å
Si ×4 at 0.5000 0.0000 0.7500
Si ×2 at 0.5000 0.5000 0.5000
Ni ×2 at 0.0000 0.0000 0.5000
P ×8 at 0.2574 0.2574 0.8808
Volume 137.4 Å³ per formula unit, formation energy -0.276 eV/atom
Same arrangement of atoms: Cu3FeS4, Cu3SbSe4, Cu3VO4, Cu3SbS4

YIrGe
Space group Pnma (No. 62), 12 atoms in the conventional cell
Cell: a = 6.812 Å, b = 4.248 Å, c = 7.595 Å
Y ×4 at 0.0072 0.7500 0.6905
Ge ×4 at 0.2924 0.7500 0.3881
Ir ×4 at 0.1595 0.7500 0.0643
Volume 54.9 Å³ per formula unit, formation energy -1.001 eV/atom

LiVSiO4
Space group Pc (No. 7), 28 atoms in the conventional cell
Cell: a = 8.504 Å, b = 5.123 Å, c = 8.393 Å, β = 107.98 °
Li ×2 at 0.0162 0.6675 0.8981
Li ×2 at 0.5015 0.1761 0.7408
V ×2 at 0.2585 0.6715 0.6613
V ×2 at 0.7500 0.8311 0.0036
Si ×2 at 0.1349 0.1777 0.7755
Si ×2 at 0.6304 0.6804 0.6326
O ×2 at 0.1130 0.3163 0.9413
O ×2 at 0.6554 0.1683 0.9717
O ×2 at 0.1669 0.8661 0.8037
O ×2 at 0.2903 0.3166 0.7322
O ×2 at 0.7868 0.7470 0.7960
O ×2 at 0.4713 0.7979 0.6783
O ×2 at 0.6110 0.3691 0.5957
O ×2 at 0.9750 0.2376 0.6155
Volume 86.9 Å³ per formula unit, formation energy -2.714 eV/atom